## Crystal structure (computed, from a machine-learned potential, ±0.7 kcal/mol per atom)

### LiMoO2
Space group R-3m (No. 166), 12 atoms in the conventional cell
Cell: a = 2.771 Å, c = 15.923 Å
Li ×3 at 0.6667 0.3333 0.8333; neighbours 6 O at 2.05 Å
Mo ×3 at 0.0000 0.0000 0.0000; neighbours 6 O at 2.11 Å, 6 Mo at 2.77 Å
O ×6 at 0.3333 0.6667 0.9136; neighbours 3 Li at 2.05 Å, 3 Mo at 2.11 Å
Volume 35.3 Å³ per formula unit, formation energy -186 kcal/mol